Crystal structure (computed, from a machine-learned potential, ±0.03 eV/atom)

Fe17O18
Space group P-1 (No. 2), 35 atoms in the conventional cell
Cell: a = 6.765 Å, b = 7.947 Å, c = 8.012 Å, α = 65.27 °, β = 85.69 °, γ = 65.47 °
Fe ×2 at 0.5541 0.7764 0.5563; neighbours 6 O at 2.02–2.07 Å
Fe ×2 at 0.4363 0.7248 0.9490; neighbours 6 O at 2.05–2.28 Å
Fe ×2 at 0.7875 0.8908 0.7850; neighbours 6 O at 2.05–2.24 Å
Fe ×2 at 0.8918 0.4333 0.8969; neighbours 6 O at 2.05–2.33 Å
Fe ×2 at 0.6800 0.8427 0.1617; neighbours 6 O at 2.00–2.32 Å
Fe ×2 at 0.7732 0.4026 0.2850; neighbours 6 O at 2.07–2.25 Å
Fe ×2 at 0.8987 0.9480 0.3799; neighbours 6 O at 2.03–2.20 Å
Fe ×1 at 0.0000 0.5000 0.5000; neighbours 6 O at 2.01–2.21 Å
Fe ×2 at 0.3233 0.6786 0.3175; neighbours 6 O at 2.02–2.22 Å
O ×2 at 0.2400 0.8542 0.4744; neighbours 6 Fe at 2.03–2.20 Å
O ×2 at 0.4474 0.9750 0.6767; neighbours 6 Fe at 2.04–2.28 Å
O ×2 at 0.5592 0.5418 0.7930; neighbours 6 Fe at 2.02–2.25 Å
O ×2 at 0.3608 0.9074 0.1002; neighbours 5 Fe at 2.02–2.14 Å
O ×2 at 0.7700 0.6384 0.0199; neighbours 6 Fe at 2.10–2.22 Å
O ×2 at 0.6614 0.5827 0.4298; neighbours 6 Fe at 2.05–2.32 Å
O ×2 at 0.9942 0.7290 0.2597; neighbours 5 Fe at 2.00–2.18 Å
O ×2 at 0.8677 0.2085 0.1562; neighbours 5 Fe at 2.03–2.15 Å
O ×2 at 0.1313 0.2842 0.3714; neighbours 6 Fe at 2.05–2.33 Å
Volume 353.3 Å³ per formula unit, formation energy -1.405 eV/atom

* * *

Polymorphs of Fe15O16 (±7 meV/atom)

a) P-1, 320.9 Å³ per formula unit, relative energy 7 meV/atom; a = 6.026 Å, b = 6.032 Å, c = 10.743 Å, α = 73.7 °, β = 73.8 °, γ = 60.3 °
   Fe: 4 to 6 O at 1.86–2.40 Å, 0 to 1 Fe at 2.43 Å
   O: 4 to 6 Fe at 1.86–2.40 Å
b) C2, 322.2 Å³ per formula unit, relative energy 0 meV/atom; a = 8.716 Å, b = 8.710 Å, c = 8.489 Å, β = 90.7 °
   Fe: 4 to 6 O at 1.91–2.39 Å, 0 to 2 Fe at 2.55 Å
   O: 4 to 6 Fe at 1.91–2.39 Å

* * *

Bond lengths by coordination number

bond      neighbours  average length, median (Å)  average length, middle 80% (Å)  crystals  example
Fe(IV)–O  6           1.92                        1.86–2.02                       125       LiFeP5O15
Ru(IV)–O  6           1.99                        1.97–2.03                       47        Ca2RuO4
Os(IV)–O  6           1.98                        1.94–2.03                       10        SrOsO3

* * *

Reaction energies between solids at 0 K

Fe2O3 + 3 CrO3 = Cr3Fe2O12   -29 ± 30 kJ/mol
3 ZnS + MgS = MgZn3S4   17 ± 18 kJ/mol
FeCl2 + 3 TlCl = Tl3FeCl5   -6 ± 6 kJ/mol
MoO3 + Nd2O3 = Nd2MoO6   -156 ± 14 kJ/mol
3 MoO3 + Gd2O3 = Gd2Mo3O12   -222 ± 30 kJ/mol
3 As2O5 + 5 H2O = 2 H5As3O10   -61 ± 110 kJ/mol
LiCl + CsCl = CsLiCl2   -4 ± 3 kJ/mol
P2O5 + 3 Bi2O3 = 2 Bi3PO7   -354 ± 40 kJ/mol
PdO + 2 SrO = Sr2PdO3   -59 ± 10 kJ/mol
K2O + 9 H2O = 2 KH9O5   -287 ± 90 kJ/mol